Crystal structures of LiCoO2 (calculated, from a machine-learned potential, ±3 kJ/mol)

A) P6_3mc, 31.8 Å³ per formula unit, relative energy 8.6 kJ/mol; a = 2.788 Å, c = 9.449 Å
   Li: 6 O at 2.04–2.14 Å
   Co: 6 O at 1.91 Å
   O: 3 Co at 1.91 Å, 3 Li at 2.04–2.14 Å
B) Fd-3m, 31.4 Å³ per formula unit, relative energy 0.7 kJ/mol; a = 7.948 Å
   Li: 6 O at 2.07 Å
   Co: 6 O at 1.91 Å
   O: 3 Co at 1.91 Å, 3 Li at 2.07 Å
C) P-1, 31.4 Å³ per formula unit, relative energy 34.1 kJ/mol; a = 4.849 Å, b = 4.863 Å, c = 7.474 Å, α = 108.9 °, β = 102.1 °, γ = 100.3 °
   Li: 6 O at 1.93–2.25 Å
   Co: 6 O at 1.86–2.07 Å
   O: 2 to 4 Co at 1.86–2.07 Å, 2 to 4 Li at 1.93–2.25 Å
D) R-3m, 31.5 Å³ per formula unit, relative energy 0.0 kJ/mol; a = 2.801 Å, c = 13.923 Å
   Li: 6 O at 2.08 Å
   Co: 6 O at 1.91 Å
   O: 3 Co at 1.91 Å, 3 Li at 2.08 Å

---

Crystal structures of LiCoOF2 (±0.8 kcal/mol)

a) C2/c, 54.9 Å³ per formula unit, energy above the lowest 1.9 kcal/mol; a = 10.627 Å, b = 7.315 Å, c = 6.080 Å, β = 111.5 °
   Li: 2 to 6 F at 1.84–2.16 Å, 0 to 2 O at 1.95 Å
   Co: 2 O at 1.74–1.85 Å, 3 F at 1.91–2.08 Å
   O: 2 Co at 1.74–1.85 Å, 1 Li at 1.95 Å
   F: 1 to 3 Li at 1.84–2.16 Å, 1 to 2 Co at 1.91–2.08 Å

b) Cc, 49.1 Å³ per formula unit, energy above the lowest 0.7 kcal/mol; a = 8.402 Å, b = 5.180 Å, c = 5.541 Å, β = 125.4 °
   Li: 3 F at 1.89–2.02 Å, 2 O at 1.98–2.30 Å
   Co: 2 O at 1.76–1.88 Å, 4 F at 2.01–2.09 Å
   O: 2 Co at 1.76–1.88 Å, 2 Li at 1.98–2.30 Å
   F: 1 to 2 Li at 1.89–2.02 Å, 2 Co at 2.01–2.09 Å

c) Pc, 50.3 Å³ per formula unit, energy above the lowest 0.0 kcal/mol; a = 8.625 Å, b = 5.061 Å, c = 12.392 Å, β = 132.0 °
   Li: 3 to 4 F at 1.79–2.12 Å, 0 to 2 O at 1.96–2.34 Å
   Co: 1 to 4 O at 1.73–2.15 Å, 1 to 5 F at 1.93–2.11 Å
   O: 2 to 3 Co at 1.73–2.15 Å, 0 to 2 Li at 1.96–2.34 Å
   F: 0 to 3 Li at 1.79–2.12 Å, 1 to 3 Co at 1.93–2.11 Å

d) P-1, 50.5 Å³ per formula unit, energy above the lowest 2.8 kcal/mol; a = 5.014 Å, b = 5.058 Å, c = 9.573 Å, α = 75.5 °, β = 74.8 °, γ = 60.7 °
   Li: 4 F at 1.91–2.32 Å, 2 O at 2.05–2.22 Å
   Co: 2 O at 1.74–1.97 Å, 4 F at 1.97–2.14 Å
   O: 2 Co at 1.74–1.97 Å, 2 Li at 2.05–2.22 Å
   F: 2 Li at 1.91–2.32 Å, 2 Co at 1.97–2.14 Å